## Crystal structures (calculated, ±5 kJ/mol per atom)

UNF5
Space group P2_1/c (No. 14), 28 atoms in the conventional cell
Cell: a = 8.260 Å, b = 6.750 Å, c = 8.494 Å, β = 112.99 °
U ×4 at 0.0855 0.6489 0.3564; neighbours 9 F at 1.97–2.32 Å
N ×4 at 0.5372 0.5554 0.8276
F ×4 at 0.1106 0.6956 0.1082; neighbours 2 U at 2.22–2.32 Å
F ×4 at 0.3443 0.6571 0.4546; neighbours 1 U at 1.97 Å
F ×4 at 0.8564 0.5729 0.4378; neighbours 2 U at 2.21–2.31 Å
F ×4 at 0.8596 0.4704 0.1572; neighbours 2 U at 2.23–2.31 Å
F ×4 at 0.8509 0.6523 0.7250; neighbours 2 U at 2.26 Å
Volume 109.0 Å³ per formula unit, formation energy -1597 kJ/mol

---

ReN2Cl6
Space group Fm-3m (No. 225), 36 atoms in the conventional cell
Cell: a = 9.500 Å
Re ×4 at 0.0000 0.5000 0.5000; neighbours 6 Cl at 2.27 Å
N ×8 at 0.2500 0.7500 0.7500
Cl ×24 at 0.7391 0.5000 0.0000; neighbours 1 Re at 2.27 Å
Volume 214.4 Å³ per formula unit, formation energy 578 kJ/mol
Same arrangement of atoms: SeBr6O2, OsN2Cl6, N2SeCl6, PtN2I6

---

Os3C9S2O9
Space group P-1 (No. 2), 46 atoms in the conventional cell
Cell: a = 6.527 Å, b = 9.213 Å, c = 13.361 Å, α = 82.19 °, β = 83.95 °, γ = 71.21 °
Os ×2 at 0.6814 0.7599 0.8439; neighbours 3 C at 1.89–1.92 Å, 2 S at 2.38 Å
Os ×2 at 0.3009 0.6016 0.2448; neighbours 3 C at 1.89–1.93 Å, 2 S at 2.39–2.41 Å
Os ×2 at 0.4162 0.3013 0.3413; neighbours 3 C at 1.91 Å, 2 S at 2.42 Å
C ×2 at 0.7909 0.2726 0.8766; neighbours 1 O at 1.14 Å, 1 Os at 1.89 Å
C ×2 at 0.5496 0.0677 0.1105; neighbours 1 O at 1.14 Å, 1 Os at 1.92 Å
C ×2 at 0.9044 0.2645 0.6665; neighbours 1 O at 1.14 Å, 1 Os at 1.93 Å
C ×2 at 0.7067 0.2250 0.3836; neighbours 1 O at 1.14 Å, 1 Os at 1.92 Å
C ×2 at 0.1216 0.1208 0.1804; neighbours 1 O at 1.14 Å, 1 Os at 1.92 Å
C ×2 at 0.3070 0.4029 0.4606; neighbours 1 O at 1.14 Å, 1 Os at 1.91 Å
C ×2 at 0.2301 0.3217 0.0243; neighbours 1 O at 1.14 Å, 1 Os at 1.89 Å
C ×2 at 0.4814 0.3062 0.7379; neighbours 1 O at 1.14 Å, 1 Os at 1.92 Å
C ×2 at 0.3706 0.1063 0.3848; neighbours 1 O at 1.15 Å, 1 Os at 1.92 Å
S ×2 at 0.5552 0.3829 0.1758; neighbours 3 Os at 2.38–2.42 Å
S ×2 at 0.0836 0.4321 0.2564; neighbours 3 Os at 2.40–2.43 Å
O ×2 at 0.9744 0.8131 0.3870; neighbours 1 C at 1.14 Å
O ×2 at 0.3460 0.9900 0.4143; neighbours 1 C at 1.15 Å
O ×2 at 0.1804 0.3763 0.9448; neighbours 1 C at 1.14 Å
O ×2 at 0.9969 0.9490 0.8039; neighbours 1 C at 1.14 Å
O ×2 at 0.6433 0.7527 0.2724; neighbours 1 C at 1.14 Å
O ×2 at 0.3173 0.0367 0.9169; neighbours 1 C at 1.14 Å
O ×2 at 0.8398 0.2037 0.9531; neighbours 1 C at 1.14 Å
O ×2 at 0.8804 0.1801 0.4079; neighbours 1 C at 1.14 Å
O ×2 at 0.7612 0.5373 0.4679; neighbours 1 C at 1.14 Å
Volume 376.0 Å³ per formula unit, formation energy -1576 kJ/mol

---

BaSrW4O12
Space group P4/mmm (No. 123), 18 atoms in the conventional cell
Cell: a = 5.503 Å, c = 7.780 Å
Ba ×1 at 0.0000 0.0000 0.5000; neighbours 12 O at 2.75–2.78 Å
Sr ×1 at 0.5000 0.5000 0.0000; neighbours 12 O at 2.72–2.75 Å
W ×4 at 0.5000 0.0000 0.7518; neighbours 6 O at 1.93–1.96 Å
O ×8 at 0.7480 0.7480 0.7536; neighbours 2 W at 1.95 Å, 1 Sr at 2.72 Å, 1 Ba at 2.78 Å
O ×2 at 0.5000 0.0000 0.5000; neighbours 2 W at 1.96 Å, 2 Ba at 2.75 Å
O ×2 at 0.5000 0.0000 0.0000; neighbours 2 W at 1.93 Å, 2 Sr at 2.75 Å
Volume 235.6 Å³ per formula unit, formation energy -4371 kJ/mol
Same arrangement of atoms: SrEuGe4O12, SrNi4SmO12, Co4NdSmO12, KLaFe4O12

---

Rb2AuHg
Space group Fm-3m (No. 225), 16 atoms in the conventional cell
Cell: a = 8.318 Å
Rb ×8 at 0.2500 0.7500 0.7500; neighbours 4 Au at 3.60 Å, 4 Hg at 3.60 Å, 6 Rb at 4.16 Å
Hg ×4 at 0.0000 0.5000 0.5000; neighbours 8 Rb at 3.60 Å
Au ×4 at 0.0000 0.5000 0.0000; neighbours 8 Rb at 3.60 Å
Volume 143.9 Å³ per formula unit, formation energy -40 kJ/mol
Same arrangement of atoms: LiY2Al, Eu2AgPb, Yb2CdGe, Ba2PdTl

---

Cu3PbYSe4
Space group P-43m (No. 215), 9 atoms in the conventional cell
Cell: a = 6.226 Å
Y ×1 at 0.5000 0.5000 0.5000; neighbours 4 Se at 2.58 Å
Cu ×3 at 0.5000 0.0000 0.5000; neighbours 4 Se at 2.66 Å
Pb ×1 at 0.0000 0.0000 0.0000; neighbours 4 Se at 2.81 Å
Se ×4 at 0.7393 0.7393 0.7393; neighbours 1 Y at 2.58 Å, 3 Cu at 2.66 Å, 1 Pb at 2.81 Å
Volume 241.4 Å³ per formula unit, formation energy -478 kJ/mol
Same arrangement of atoms: RbCu3HfSe4, ZnCu3VSe4, MgCu3NiSe4, TlBaCu3Se4